Relaxed crystal structures (calculated, from a machine-learned potential, ±0.03 eV/atom)

### Na3Li3Mn2C2P2O14
Space group P1 (No. 1), 52 atoms in the conventional cell
Cell: a = 6.671 Å, b = 8.734 Å, c = 10.007 Å, α = 91.19 °, β = 90.95 °, γ = 99.11 °
Na ×1 at 0.3389 0.8957 0.4024
Na ×1 at 0.5399 0.7582 0.6446
Na ×1 at 0.0398 0.7600 0.1398
Na ×1 at 0.5312 0.7695 0.1097
Na ×1 at 0.4627 0.2270 0.8758
Na ×1 at 0.4511 0.2373 0.3551
Li ×1 at 0.1516 0.9088 0.8395
Li ×1 at 0.0732 0.6960 0.6021
Li ×1 at 0.9159 0.2962 0.8945
Li ×1 at 0.9088 0.2958 0.3933
Li ×1 at 0.8383 0.0861 0.6522
Li ×1 at 0.8635 0.0993 0.1490
Mn ×1 at 0.7792 0.6404 0.8870
Mn ×1 at 0.7607 0.6421 0.3958
Mn ×1 at 0.2159 0.3435 0.6049
Mn ×1 at 0.2142 0.3669 0.1055
P ×1 at 0.2539 0.5817 0.8468
P ×1 at 0.2485 0.5747 0.3561
P ×1 at 0.7355 0.4122 0.6464
P ×1 at 0.7257 0.4165 0.1433
C ×1 at 0.7866 0.9695 0.8844
C ×1 at 0.7687 0.9664 0.3781
C ×1 at 0.2158 0.0367 0.6190
C ×1 at 0.2555 0.0393 0.1152
O ×1 at 0.2492 0.8981 0.6425
O ×1 at 0.3303 0.9384 0.1824
O ×1 at 0.7932 0.9385 0.0080
O ×1 at 0.7438 0.9372 0.5023
O ×1 at 0.8220 0.8661 0.7958
O ×1 at 0.7947 0.8559 0.2949
O ×1 at 0.1033 0.6846 0.8990
O ×1 at 0.4683 0.6600 0.8863
O ×1 at 0.0877 0.6704 0.4054
O ×1 at 0.4511 0.6538 0.4178
O ×1 at 0.2360 0.5681 0.6927
O ×1 at 0.7884 0.5822 0.6015
O ×1 at 0.2565 0.5813 0.2026
O ×1 at 0.7629 0.5832 0.0922
O ×1 at 0.2042 0.4151 0.8997
O ×1 at 0.7479 0.4175 0.8007
O ×1 at 0.1972 0.4039 0.3956
O ×1 at 0.7418 0.4257 0.2980
O ×1 at 0.5252 0.3382 0.5979
O ×1 at 0.8884 0.3117 0.5918
O ×1 at 0.5172 0.3314 0.1004
O ×1 at 0.8862 0.3229 0.0897
O ×1 at 0.1651 0.1209 0.7169
O ×1 at 0.1682 0.1407 0.1805
O ×1 at 0.2281 0.0936 0.5030
O ×1 at 0.2566 0.0392 0.9882
O ×1 at 0.7515 0.1001 0.8415
O ×1 at 0.7598 0.1013 0.3324
Volume 287.7 Å³ per formula unit, formation energy -2.312 eV/atom

### Na5LiMn2C2P2O14
Space group P1 (No. 1), 52 atoms in the conventional cell
Cell: a = 5.071 Å, b = 8.843 Å, c = 13.374 Å, α = 89.50 °, β = 89.96 °, γ = 89.61 °
Na ×1 at 0.7648 0.0847 0.1233
Na ×1 at 0.7617 0.0834 0.6202
Na ×1 at 0.2493 0.2546 0.9981
Na ×1 at 0.2547 0.2550 0.2487
Na ×1 at 0.2528 0.2597 0.5027
Na ×1 at 0.2476 0.2554 0.7507
Na ×1 at 0.7531 0.7443 0.2544
Na ×1 at 0.7454 0.7522 0.7455
Na ×1 at 0.7461 0.7502 0.9980
Na ×1 at 0.2493 0.9145 0.3899
Li ×1 at 0.7905 0.7158 0.4877
Li ×1 at 0.2297 0.8963 0.8725
Mn ×1 at 0.7804 0.3580 0.3756
Mn ×1 at 0.7749 0.3724 0.8746
Mn ×1 at 0.2232 0.6415 0.1241
Mn ×1 at 0.2227 0.6436 0.6234
P ×1 at 0.7048 0.4171 0.6234
P ×1 at 0.7043 0.4129 0.1244
P ×1 at 0.2991 0.5879 0.3767
P ×1 at 0.2895 0.5971 0.8740
C ×1 at 0.7444 0.0527 0.3828
C ×1 at 0.7155 0.0520 0.8735
C ×1 at 0.2671 0.9404 0.6228
C ×1 at 0.2675 0.9404 0.1256
O ×1 at 0.2887 0.0845 0.1249
O ×1 at 0.2934 0.0843 0.6263
O ×1 at 0.9671 0.0707 0.8748
O ×1 at 0.9694 0.1190 0.3794
O ×1 at 0.5581 0.1674 0.8744
O ×1 at 0.5336 0.1348 0.3792
O ×1 at 0.8002 0.3225 0.0335
O ×1 at 0.7772 0.3193 0.2183
O ×1 at 0.7839 0.3204 0.5329
O ×1 at 0.8024 0.3308 0.7166
O ×1 at 0.4011 0.4289 0.1196
O ×1 at 0.4009 0.4304 0.6272
O ×1 at 0.1873 0.4274 0.3717
O ×1 at 0.1733 0.4373 0.8751
O ×1 at 0.8227 0.5718 0.1270
O ×1 at 0.8165 0.5779 0.6162
O ×1 at 0.6026 0.5757 0.3889
O ×1 at 0.5926 0.5808 0.8739
O ×1 at 0.2365 0.6811 0.2823
O ×1 at 0.1807 0.6753 0.4648
O ×1 at 0.2020 0.6910 0.7824
O ×1 at 0.2036 0.6916 0.9647
O ×1 at 0.4748 0.8557 0.1243
O ×1 at 0.4710 0.8532 0.6184
O ×1 at 0.0391 0.8781 0.1277
O ×1 at 0.0369 0.8807 0.6224
O ×1 at 0.6160 0.9191 0.8714
O ×1 at 0.7302 0.9080 0.3895
Volume 299.9 Å³ per formula unit, formation energy -2.295 eV/atom